## Relaxed crystal structure (calculated, ±0.03 eV per atom)

WCO2
Space group Amm2 (No. 38), 8 atoms in the conventional cell
Cell: a = 4.070 Å, b = 5.449 Å, c = 5.448 Å
W ×2; neighbours 4 O at 1.80–2.07 Å, 2 C at 2.07 Å
C ×2; neighbours 2 W at 2.07 Å
O ×4; neighbours 2 W at 1.80–2.07 Å
Volume 60.4 Å³ per formula unit, formation energy -1.12 eV per formula unit

* * *

## Relaxed crystal structures (±0.05 eV/atom)

NaAl3H4P2O12
Space group P2_1/c (No. 14), 88 atoms in the conventional cell
Cell: a = 7.054 Å, b = 10.105 Å, c = 12.384 Å, β = 116.57 °
Na ×4 at 0.2637 0.4230 0.8037; neighbours 8 O at 2.42–2.96 Å
Al ×4 at 0.4813 0.2795 0.5430; neighbours 6 O at 1.80–2.05 Å
Al ×4 at 0.7544 0.4301 0.7631; neighbours 6 O at 1.79–2.08 Å
Al ×4 at 0.0259 0.2441 0.9578; neighbours 6 O at 1.85–2.00 Å
P ×4 at 0.9452 0.1870 0.6796; neighbours 4 O at 1.52–1.56 Å
P ×4 at 0.5583 0.1686 0.8097; neighbours 4 O at 1.52–1.55 Å
H ×4 at 0.7035 0.4884 0.5658; neighbours 1 O at 0.97 Å
H ×4 at 0.7706 0.3985 0.9658; neighbours 1 O at 0.97 Å
H ×4 at 0.3020 0.0943 0.5679; neighbours 1 O at 0.97 Å
H ×4 at 0.2187 0.4552 0.5490; neighbours 1 O at 0.97 Å
O ×4 at 0.6554 0.4196 0.6029; neighbours 1 H at 0.97 Å, 2 Al at 1.79–1.80 Å
O ×4 at 0.8538 0.3922 0.9217; neighbours 1 H at 0.97 Å, 2 Al at 1.81–1.85 Å
O ×4 at 0.2759 0.1500 0.4993; neighbours 1 H at 0.97 Å, 2 Al at 1.84–1.93 Å, 1 Na at 2.50 Å
O ×4 at 0.2286 0.1130 0.9967; neighbours 1 H at 0.97 Å, 2 Al at 1.85–1.94 Å
O ×4 at 0.0511 0.2618 0.6145; neighbours 1 P at 1.52 Å, 1 Al at 1.87 Å, 1 Na at 2.69 Å
O ×4 at 0.9679 0.2777 0.7867; neighbours 1 P at 1.56 Å, 2 Al at 2.00–2.08 Å, 1 Na at 2.48 Å
O ×4 at 0.5431 0.2819 0.7213; neighbours 1 P at 1.55 Å, 2 Al at 2.01–2.05 Å, 1 Na at 2.96 Å
O ×4 at 0.4531 0.2185 0.8858; neighbours 1 P at 1.52 Å, 1 Al at 1.87 Å, 1 Na at 2.42 Å
O ×4 at 0.7098 0.1585 0.5961; neighbours 1 P at 1.54 Å, 1 Al at 1.89 Å, 1 Na at 2.65 Å
O ×4 at 0.7892 0.1280 0.8889; neighbours 1 P at 1.53 Å, 1 Al at 1.90 Å
O ×4 at 0.0447 0.0525 0.7260; neighbours 1 P at 1.52 Å, 1 Al at 1.84 Å, 1 Na at 2.42 Å
O ×4 at 0.4447 0.0478 0.7331; neighbours 1 P at 1.53 Å, 1 Al at 1.86 Å, 1 Na at 2.62 Å
Volume 197.4 Å³ per formula unit, formation energy -2.552 eV/atom

---

LuScRh2
Space group Fm-3m (No. 225), 16 atoms in the conventional cell
Cell: a = 6.520 Å
Lu ×4 at 0.0000 0.0000 0.0000; neighbours 8 Rh at 2.82 Å, 6 Sc at 3.26 Å, 12 Lu at 4.61 Å
Sc ×4 at 0.5000 0.5000 0.5000; neighbours 8 Rh at 2.82 Å, 6 Lu at 3.26 Å
Rh ×8 at 0.2500 0.7500 0.2500; neighbours 4 Lu at 2.82 Å, 4 Sc at 2.82 Å, 6 Rh at 3.26 Å
Volume 69.3 Å³ per formula unit, formation energy -0.997 eV/atom
Same arrangement of atoms: MgNdAg2, PaMn2Ga, CaPmRh2, PmCu2Zn

---

Sr2Cu2ErGaO7
Space group Ima2 (No. 46), 52 atoms in the conventional cell
Cell: a = 22.688 Å, b = 5.450 Å, c = 5.358 Å
Sr ×8 at 0.1503 0.4847 0.5008; neighbours 9 O at 2.45–3.10 Å
Er ×4 at 0.5000 0.0000 0.9979; neighbours 8 O at 2.34–2.41 Å
Ga ×4 at 0.2500 0.5707 0.0416; neighbours 4 O at 1.83–1.89 Å
Cu ×8 at 0.0718 0.5007 0.9976; neighbours 5 O at 1.92–2.37 Å
O ×4 at 0.2500 0.8831 0.8915; neighbours 2 Ga at 1.88 Å, 2 Sr at 2.45 Å
O ×8 at 0.0638 0.7479 0.7454; neighbours 2 Cu at 1.92 Å, 2 Er at 2.38–2.41 Å, 2 Sr at 2.76–2.80 Å
O ×8 at 0.0611 0.2529 0.2503; neighbours 2 Cu at 1.93 Å, 2 Er at 2.34–2.38 Å, 2 Sr at 2.74 Å
O ×8 at 0.1757 0.0426 0.4759; neighbours 1 Ga at 1.83 Å, 1 Cu at 2.37 Å, 4 Sr at 2.48–3.10 Å
Volume 165.6 Å³ per formula unit, formation energy -2.460 eV/atom

---

Ca2VWO6
Space group C2/m (No. 12), 20 atoms in the conventional cell
Cell: a = 9.420 Å, b = 5.457 Å, c = 5.475 Å, β = 125.56 °
Ca ×4 at 0.2499 0.0000 0.2364; neighbours 12 O at 2.33–3.14 Å
V ×2 at 0.5000 0.0000 0.0000; neighbours 6 O at 1.99–2.02 Å
W ×2 at 0.5000 0.5000 0.5000; neighbours 6 O at 1.93 Å
O ×8 at 0.5473 0.2526 0.7924; neighbours 1 W at 1.94 Å, 1 V at 1.99 Å, 4 Ca at 2.43–3.03 Å
O ×4 at 0.2559 0.5000 0.3435; neighbours 1 W at 1.93 Å, 1 V at 2.02 Å, 4 Ca at 2.33–3.14 Å
Volume 114.5 Å³ per formula unit, formation energy -2.841 eV/atom

---

SiP4H8
Space group P2_1/c (No. 14), 52 atoms in the conventional cell
Cell: a = 9.832 Å, b = 7.175 Å, c = 10.995 Å, β = 102.61 °
Si ×4 at 0.7423 0.9441 0.1277; neighbours 4 P at 2.25 Å
P ×4 at 0.6979 0.8588 0.5757; neighbours 2 H at 1.42 Å, 1 Si at 2.27 Å
P ×4 at 0.8052 0.0883 0.9652; neighbours 2 H at 1.41 Å, 1 Si at 2.26 Å
P ×4 at 0.9194 0.5234 0.7952; neighbours 2 H at 1.42 Å, 1 Si at 2.25 Å
P ×4 at 0.5504 0.0790 0.1698; neighbours 2 H at 1.42 Å, 1 Si at 2.26 Å
H ×4 at 0.9018 0.2911 0.5414; neighbours 1 P at 1.42 Å
H ×4 at 0.6966 0.2785 0.4458; neighbours 1 P at 1.41 Å
H ×4 at 0.0170 0.8790 0.2413; neighbours 1 P at 1.42 Å
H ×4 at 0.8811 0.8185 0.3573; neighbours 1 P at 1.42 Å
H ×4 at 0.5739 0.4924 0.7929; neighbours 1 P at 1.42 Å
H ×4 at 0.5511 0.6577 0.0568; neighbours 1 P at 1.42 Å
H ×4 at 0.7153 0.5807 0.2009; neighbours 1 P at 1.42 Å
H ×4 at 0.6176 0.2489 0.7069; neighbours 1 P at 1.42 Å
Volume 189.2 Å³ per formula unit, formation energy -0.023 eV/atom

---

Be2TiPd
Space group Fm-3m (No. 225), 16 atoms in the conventional cell
Cell: a = 5.704 Å
Ti ×4 at 0.0000 0.0000 0.5000; neighbours 8 Be at 2.47 Å, 6 Pd at 2.85 Å
Be ×8 at 0.7500 0.2500 0.2500; neighbours 4 Pd at 2.47 Å, 4 Ti at 2.47 Å
Pd ×4 at 0.0000 0.5000 0.5000; neighbours 8 Be at 2.47 Å, 6 Ti at 2.85 Å
Volume 46.4 Å³ per formula unit, formation energy -0.367 eV/atom
Same arrangement of atoms: PmSmAl2, NaGdHg2, YbCeAu2, YbPrAg2

---

AuAsO4
Space group C2/c (No. 15), 24 atoms in the conventional cell
Cell: a = 8.001 Å, b = 5.610 Å, c = 7.846 Å, β = 95.60 °
As ×4 at 0.0000 0.0669 0.7500; neighbours 4 O at 1.69 Å
Au ×4 at 0.7500 0.2500 0.0000; neighbours 4 O at 1.97 Å
O ×8 at 0.0209 0.2365 0.5744; neighbours 1 As at 1.70 Å, 1 Au at 1.98 Å
O ×8 at 0.3212 0.4057 0.7201; neighbours 1 As at 1.69 Å, 1 Au at 1.97 Å
Volume 87.6 Å³ per formula unit, formation energy -0.851 eV/atom

---

CoNb2P6O21
Space group P2_1/c (No. 14), 60 atoms in the conventional cell
Cell: a = 6.494 Å, b = 7.848 Å, c = 16.376 Å, β = 111.88 °
Nb ×4 at 0.2919 0.9745 0.8331; neighbours 6 O at 1.93–1.97 Å
Co ×2 at 0.0000 0.0000 0.5000; neighbours 6 O at 2.04–2.10 Å
P ×4 at 0.2080 0.8840 0.0220; neighbours 4 O at 1.47–1.56 Å
P ×4 at 0.4453 0.1074 0.6641; neighbours 4 O at 1.47–1.59 Å
P ×4 at 0.8177 0.8960 0.6618; neighbours 4 O at 1.47–1.59 Å
O ×4 at 0.3491 0.4239 0.2354; neighbours 1 P at 1.53 Å, 1 Nb at 1.94 Å
O ×4 at 0.2037 0.2037 0.8577; neighbours 1 P at 1.54 Å, 1 Nb at 1.97 Å
O ×4 at 0.8294 0.2838 0.9467; neighbours 1 P at 1.47 Å, 1 Co at 2.04 Å
O ×4 at 0.4117 0.0597 0.3296; neighbours 2 P at 1.59 Å
O ×4 at 0.6154 0.2470 0.1960; neighbours 1 P at 1.54 Å, 1 Nb at 1.96 Å
O ×4 at 0.9896 0.5808 0.2568; neighbours 1 P at 1.55 Å, 1 Nb at 1.94 Å
O ×4 at 0.7232 0.6374 0.9239; neighbours 1 P at 1.47 Å, 1 Co at 2.07 Å
O ×4 at 0.3983 0.9809 0.0907; neighbours 1 P at 1.53 Å, 1 Nb at 1.96 Å
O ×4 at 0.8617 0.4960 0.0972; neighbours 1 P at 1.47 Å, 1 Co at 2.10 Å
O ×4 at 0.7514 0.1163 0.0649; neighbours 1 P at 1.54 Å, 1 Nb at 1.93 Å
O ×2 at 0.0000 0.0000 0.0000; neighbours 2 P at 1.56 Å
Volume 387.2 Å³ per formula unit, formation energy -2.489 eV/atom